Relaxed crystal structure (calculated, machine-learned potential, ±1.2 kcal/mol per atom)

### Li4Cu6Al3
Space group P6_3/mmc (No. 194), 26 atoms in the conventional cell
Cell: a = 4.882 Å, c = 17.501 Å
Li ×4 at 0.6667 0.3333 0.0220; neighbours 4 Al at 2.64–2.84 Å, 9 Cu at 2.80–2.95 Å, 3 Li at 2.92 Å
Li ×2 at 0.6667 0.3333 0.7500; neighbours 6 Cu at 2.72 Å, 3 Li at 2.82 Å
Li ×2 at 0.0000 0.0000 0.7500; neighbours 6 Cu at 2.73 Å, 3 Li at 2.82 Å
Al ×2 at 0.0000 0.0000 0.5000; neighbours 6 Cu at 2.49 Å, 6 Li at 2.84 Å
Al ×4 at 0.6667 0.3333 0.1729; neighbours 6 Cu at 2.63 Å, 1 Li at 2.64 Å, 1 Al at 2.70 Å
Cu ×12 at 0.3362 0.1681 0.6169; neighbours 4 Cu at 2.42–2.46 Å, 3 Al at 2.49–2.63 Å, 5 Li at 2.72–2.95 Å
Volume 180.6 Å³ per formula unit, formation energy -46 kcal/mol